Crystal structures (calculated, machine-learned potential, ±0.05 eV per atom)

### Cu7NS4
Space group Cm (No. 8), 24 atoms in the conventional cell
Cell: a = 14.385 Å, b = 3.721 Å, c = 10.094 Å, β = 134.41 °
Cu ×2 at 0.7711 0.0000 0.8769; neighbours 3 S at 2.25–2.29 Å
Cu ×2 at 0.7162 0.0000 0.1244; neighbours 3 S at 2.29–2.31 Å
Cu ×2 at 0.3828 0.0000 0.1534; neighbours 3 S at 2.27–2.31 Å
Cu ×2 at 0.1229 0.0000 0.8636; neighbours 3 S at 2.27–2.42 Å
Cu ×2 at 0.0209 0.0000 0.9913; neighbours 3 S at 2.20–2.30 Å
Cu ×2 at 0.4738 0.5000 0.3988; neighbours 4 S at 2.25–2.52 Å
Cu ×2 at 0.0110 0.5000 0.6165; neighbours 4 S at 2.27–2.62 Å
S ×2 at 0.0051 0.5000 0.8426; neighbours 6 Cu at 2.29–2.42 Å
S ×2 at 0.4758 0.5000 0.1597; neighbours 5 Cu at 2.20–2.43 Å
S ×2 at 0.6709 0.5000 0.6923; neighbours 6 Cu at 2.25–2.62 Å
S ×2 at 0.8208 0.5000 0.3120; neighbours 6 Cu at 2.27–2.52 Å
N ×2 at 0.7415 0.0000 0.4966
Volume 193.0 Å³ per formula unit, formation energy 2.46 eV per formula unit

### CsRb14Tl27
Space group P-62m (No. 189), 42 atoms in the conventional cell
Cell: a = 10.151 Å, c = 17.287 Å
Cs ×1 at 0.0000 0.0000 0.5000; neighbours 12 Tl at 4.10–4.25 Å, 6 Rb at 4.28 Å
Rb ×6 at 0.3863 0.3863 0.8160; neighbours 8 Tl at 3.63–4.17 Å, 9 Rb at 4.10–5.46 Å
Rb ×2 at 0.3333 0.6667 0.0000; neighbours 9 Tl at 3.96–4.13 Å, 6 Rb at 4.48 Å
Rb ×6 at 0.7275 0.7275 0.6890; neighbours 9 Tl at 3.75–3.89 Å, 5 Rb at 4.10–4.79 Å, 1 Cs at 4.28 Å
Tl ×2 at 0.0000 0.0000 0.8470; neighbours 6 Tl at 3.12–3.42 Å, 6 Rb at 3.89–3.96 Å
Tl ×3 at 0.2133 0.2133 0.0000; neighbours 6 Tl at 3.08–3.42 Å, 4 Rb at 3.63–4.13 Å
Tl ×6 at 0.7109 0.7109 0.9079; neighbours 4 Tl at 3.08–3.18 Å, 6 Rb at 3.66–3.96 Å
Tl ×6 at 0.8269 0.2883 0.5000; neighbours 9 Tl at 3.04–3.41 Å, 2 Rb at 3.75 Å, 1 Cs at 4.10 Å
Tl ×6 at 0.3804 0.3804 0.6030; neighbours 7 Tl at 3.16–3.56 Å, 4 Rb at 3.68–3.82 Å, 1 Cs at 4.25 Å
Tl ×4 at 0.6667 0.3333 0.6575; neighbours 6 Tl at 3.31 Å, 6 Rb at 3.77–4.17 Å
Volume 1542.5 Å³ per formula unit, formation energy -6.64 eV per formula unit

### K2CuTeO7
Space group Cc (No. 9), 44 atoms in the conventional cell
Cell: a = 9.091 Å, b = 6.418 Å, c = 11.629 Å, β = 93.67 °
K ×4 at 0.2677 0.2388 0.8253; neighbours 9 O at 2.72–3.49 Å
K ×4 at 0.7377 0.2342 0.6818; neighbours 9 O at 2.77–3.34 Å
Cu ×4 at 0.4980 0.4970 0.5090; neighbours 4 O at 1.82–1.84 Å
Te ×4 at 0.2573 0.2245 0.5084; neighbours 6 O at 1.86–1.98 Å
O ×4 at 0.3883 0.3748 0.6182; neighbours 1 Cu at 1.84 Å, 1 Te at 1.94 Å, 3 K at 2.81–3.34 Å
O ×4 at 0.1128 0.8992 0.8994; neighbours 1 Cu at 1.82 Å, 1 Te at 1.94 Å, 3 K at 2.76–3.36 Å
O ×4 at 0.3757 0.3690 0.3999; neighbours 1 Cu at 1.83 Å, 1 Te at 1.95 Å, 2 K at 2.82–2.84 Å
O ×4 at 0.6178 0.3656 0.1163; neighbours 1 Cu at 1.83 Å, 1 Te at 1.93 Å, 2 K at 2.79–2.87 Å
O ×4 at 0.6568 0.9950 0.4794; neighbours 1 Te at 1.98 Å, 2 K at 2.72–2.87 Å
O ×4 at 0.3658 0.0218 0.0168; neighbours 1 Te at 1.86 Å, 2 K at 2.73–2.79 Å
O ×4 at 0.4736 0.0216 0.6954; neighbours 4 K at 2.77–3.49 Å
Volume 169.3 Å³ per formula unit, formation energy -8.71 eV per formula unit

### NiNdO2
Space group P4/mmm (No. 123), 4 atoms in the conventional cell
Cell: a = 3.901 Å, c = 3.219 Å
Nd ×1 at 0.5000 0.5000 0.5000; neighbours 8 O at 2.53 Å
Ni ×1 at 0.0000 0.0000 0.0000; neighbours 4 O at 1.95 Å
O ×2 at 0.5000 0.0000 0.0000; neighbours 2 Ni at 1.95 Å, 4 Nd at 2.53 Å
Volume 49.0 Å³ per formula unit, formation energy -9.89 eV per formula unit
Same arrangement of atoms: CaCuO2, SrCuO2, NiLaO2, CaCuS2

Crystal structure (±0.7 kcal/mol per atom)

### Na2Ga2Nb6Si7S5O48
Space group P1 (No. 1), 210 atoms in the conventional cell
Cell: a = 8.694 Å, b = 14.997 Å, c = 22.188 Å, α = 90.01 °, β = 90.01 °, γ = 90.07 °
Na: neighbours 5 to 7 O at 2.22–2.97 Å
Nb: neighbours 6 O at 1.81–2.22 Å
Ga: neighbours 5 to 6 O at 1.79–2.32 Å
Si: neighbours 4 O at 1.56–1.68 Å
S: neighbours 4 O at 1.44–1.52 Å
O: neighbours 0 to 1 Si at 1.56–1.68 Å, 0 to 1 Ga at 1.79–2.32 Å, 0 to 1 Na at 2.22–2.97 Å, 0 to 1 Nb at 1.81–2.22 Å, 0 to 1 S at 1.44–1.52 Å
Volume 964.3 Å³ per formula unit, formation energy -3963 kcal/mol